# Crystal structures of BaSrTl2 (calculated, ±3 kJ/mol)

1) Fm-3m, 138.3 Å³ per formula unit, relative energy 0.0 kJ/mol
   Ba: 8 Tl at 3.56 Å, 6 Sr at 4.10 Å
   Sr: 8 Tl at 3.56 Å, 6 Ba at 4.10 Å
   Tl: 4 Sr at 3.56 Å, 4 Ba at 3.56 Å
2) Amm2, 145.3 Å³ per formula unit, relative energy 4.0 kJ/mol
   Ba: 7 Tl at 3.50–3.65 Å, 6 Sr at 4.37–4.48 Å, 4 Ba at 4.42–5.09 Å
   Sr: 7 Tl at 3.46–3.73 Å, 6 Ba at 4.37–4.48 Å, 2 Sr at 4.42 Å
   Tl: 2 Tl at 3.21 Å, 4 Sr at 3.46 Å, 3 Ba at 3.56–3.65 Å
   Tl: 2 Tl at 3.21 Å, 4 Ba at 3.50 Å, 3 Sr at 3.51–3.73 Å

* * *

# Crystal structures of Sr2MgTl (±0.6 kcal/mol)

A) Fm-3m, 133.8 Å³ per formula unit, energy above the lowest 0.1 kcal/mol
   Sr: 4 Tl at 3.52 Å, 4 Mg at 3.52 Å, 6 Sr at 4.06 Å
   Mg: 8 Sr at 3.52 Å
   Tl: 8 Sr at 3.52 Å

B) P4/mmm, 133.7 Å³ per formula unit, energy above the lowest 0.0 kcal/mol
   Sr: 4 Tl at 3.51 Å, 4 Mg at 3.51 Å, 6 Sr at 4.05 Å
   Mg: 8 Sr at 3.51 Å
   Tl: 8 Sr at 3.51 Å

* * *

# Crystal structures of SrTl3 (±3 kJ/mol)

a) Pm-3m, 113.6 Å³ per formula unit, energy above the lowest 6.1 kJ/mol; a = 4.842 Å
   Sr (0.500, 0.500, 0.500): 12 Tl at 3.42 Å, 6 Sr at 4.84 Å
   Tl (0.500, 0.000, 0.000): 4 Sr at 3.42 Å, 8 Tl at 3.42 Å
b) P6_3/mmc, 112.8 Å³ per formula unit, energy above the lowest 0.0 kJ/mol; a = 7.028 Å, c = 5.274 Å
   Sr (0.667, 0.333, 0.250): 12 Tl at 3.40–3.52 Å, 6 Sr at 4.84 Å
   Tl (0.315, 0.158, 0.750): 6 Tl at 3.26–3.32 Å, 4 Sr at 3.40–3.52 Å

* * *

# Crystal structures of TlSr2MgCuO5 (±6 kJ/mol)

a) Cm, 153.7 Å³ per formula unit, energy above the lowest 138.2 kJ/mol
   Sr: 6 to 8 O at 2.46–2.83 Å
   Mg: 4 O at 2.04–2.09 Å
   Tl: 3 O at 2.17–2.27 Å
   Cu: 5 O at 1.88–2.44 Å
   O: 0 to 2 Mg at 2.04–2.09 Å, 0 to 4 Sr at 2.46–2.83 Å, 0 to 2 Tl at 2.17–2.27 Å, 0 to 2 Cu at 1.88–2.44 Å
b) Cm, 141.5 Å³ per formula unit, energy above the lowest 0.0 kJ/mol
   Sr: 7 O at 2.51–2.87 Å
   Mg: 4 O at 1.96–2.10 Å
   Tl: 6 O at 2.07–2.53 Å
   Cu: 2 O at 1.83 Å
   O: 0 to 4 Tl at 2.07–2.53 Å, 2 to 4 Sr at 2.51–2.87 Å, 0 to 2 Cu at 1.83 Å, 0 to 2 Mg at 1.96–2.10 Å

* * *

# Relaxed crystal structures (±0.07 eV/atom)

K2TlTaF6
Space group P-1 (No. 2), 10 atoms in the conventional cell
Cell: a = 6.212 Å, b = 6.332 Å, c = 6.507 Å, α = 118.04 °, β = 90.47 °, γ = 118.87 °
K ×2 at 0.3133 0.5385 0.7803
Ta ×1 at 0.0000 0.0000 0.0000
Tl ×1 at 0.5000 0.0000 0.5000
F ×2 at 0.7340 0.0524 0.1638
F ×2 at 0.2409 0.1681 0.3300
F ×2 at 0.7532 0.5584 0.8720
Volume 188.4 Å³ per formula unit, formation energy -2.620 eV/atom

La3Cu3Sb4
Space group I-43d (No. 220), 40 atoms in the conventional cell
Cell: a = 9.793 Å
La ×12 at 0.7500 0.3750 0.5000
Cu ×12 at 0.7500 0.8750 0.5000
Sb ×16 at 0.9208 0.0792 0.5792
Volume 234.8 Å³ per formula unit, formation energy -0.977 eV/atom

SrCu2B2O6
Space group I-42m (No. 121), 44 atoms in the conventional cell
Cell: a = 8.961 Å, c = 6.627 Å
Sr ×4 at 0.0000 0.5000 0.0000
Cu ×8 at 0.1147 0.8853 0.7906
B ×8 at 0.2050 0.2050 0.7612
O ×16 at 0.8279 0.3545 0.2584
O ×8 at 0.5995 0.4005 0.6963
Volume 133.0 Å³ per formula unit, formation energy -2.217 eV/atom

Na2La4Ta4Si5S7O48
Space group P1 (No. 1), 210 atoms in the conventional cell
Cell: a = 8.846 Å, b = 14.786 Å, c = 23.807 Å, α = 88.29 °, β = 89.44 °, γ = 89.18 °
Na: neighbours 4 to 6 O at 2.21–3.00 Å
La: neighbours 6 to 8 O at 2.16–3.32 Å
Ta: neighbours 6 O at 1.81–2.28 Å
Si: neighbours 4 O at 1.56–1.73 Å
S: neighbours 4 O at 1.43–1.52 Å
O: neighbours 0 to 1 Si at 1.56–1.73 Å, 0 to 1 Na at 2.21–3.00 Å, 0 to 2 La at 2.16–3.32 Å, 0 to 1 Ta at 1.81–2.28 Å, 0 to 1 S at 1.43–1.52 Å
Volume 1037.3 Å³ per formula unit, formation energy -2.540 eV/atom

KNb3F9
Space group C2/c (No. 15), 52 atoms in the conventional cell
Cell: a = 7.668 Å, b = 12.859 Å, c = 7.895 Å, β = 92.57 °
K ×4 at 0.5000 0.0092 0.7500
Nb ×4 at 0.2500 0.2500 0.0000
Nb ×4 at 0.7500 0.2500 0.0000
Nb ×4 at 0.5000 0.5000 0.5000
F ×8 at 0.7105 0.1929 0.2379
F ×8 at 0.7717 0.0795 0.5315
F ×8 at 0.8148 0.8955 0.3922
F ×8 at 0.5072 0.8056 0.4328
F ×4 at 0.5000 0.4514 0.7500
Volume 194.4 Å³ per formula unit, formation energy -2.682 eV/atom

NaTmTl2
Space group Fm-3m (No. 225), 16 atoms in the conventional cell
Cell: a = 7.386 Å
Na ×4 at 0.0000 0.0000 0.0000
Tm ×4 at 0.0000 0.0000 0.5000
Tl ×8 at 0.7500 0.7500 0.7500
Volume 100.7 Å³ per formula unit, formation energy -0.299 eV/atom

Na2WO2F4
Space group Pbcn (No. 60), 36 atoms in the conventional cell
Cell: a = 5.017 Å, b = 18.187 Å, c = 5.383 Å
Na ×4 at 0.5000 0.7287 0.2500
Na ×4 at 0.5000 0.0549 0.2500
W ×4 at 0.5000 0.3936 0.2500
O ×8 at 0.2714 0.4533 0.3832
F ×8 at 0.2088 0.1259 0.4564
F ×8 at 0.2984 0.3063 0.3947
Volume 122.8 Å³ per formula unit, formation energy -2.772 eV/atom

NdTh3
Space group Pm-3m (No. 221), 4 atoms in the conventional cell
Cell: a = 5.049 Å
Nd ×1 at 0.5000 0.5000 0.5000
Th ×3 at 0.5000 0.0000 0.0000
Volume 128.7 Å³ per formula unit, formation energy 0.013 eV/atom

* * *

# Relaxed crystal structure (±3 kJ/mol per atom)

TlTaO12
Space group Fd-3m (No. 227), 112 atoms in the conventional cell
Cell: a = 10.748 Å
Ta ×8; neighbours 12 O at 2.22 Å
Tl ×8; neighbours 12 O at 2.95 Å
O ×96; neighbours 1 Ta at 2.22 Å, 1 Tl at 2.95 Å
Volume 155.2 Å³ per formula unit, formation energy 547 kJ/mol

* * *

# Mixtures of solids and their lowest-energy products at 0 K

Tl2Te + 2 Cs ⟶ 2 Tl + Cs2Te
Formation energies (kcal/mol): Tl2Te −17.5; Cs 0.0; Tl 0.0; Cs2Te −84.7.
ΔE = 2×(0.0) + 1×(−84.7) − 1×(−17.5) − 2×(0.0) ≈ −67 ± 4 kcal/mol

HgS + 2 Cu ⟶ Hg + Cu2S
Formation energies (kcal/mol): HgS −11.6; Cu 0.0; Hg 0.0; Cu2S −19.2.
ΔE = 1×(0.0) + 1×(−19.2) − 1×(−11.6) − 2×(0.0) ≈ −8 ± 3 kcal/mol

2 Lu2S3 + 3 Rb ⟶ Lu + 3 RbLuS2
Formation energies (kcal/mol): Lu2S3 −269.6; Rb 0.0; Lu 0.0; RbLuS2 −197.3.
ΔE = 1×(0.0) + 3×(−197.3) − 2×(−269.6) − 3×(0.0) ≈ −53 ± 10 kcal/mol

MnF2 + 2 BF3 ⟶ MnB2F8
Formation energies (kcal/mol): MnF2 −206.8; BF3 −279.4; MnB2F8 −784.0.
ΔE = 1×(−784.0) − 1×(−206.8) − 2×(−279.4) ≈ −18 ± 1.8 kcal/mol

SiCl4 + 4 Co ⟶ 2 CoCl2 + Co2Si
Formation energies (kcal/mol): SiCl4 −171; Co 0; CoCl2 −75; Co2Si −28.
ΔE = 2×(−75) + 1×(−28) − 1×(−171) − 4×(0) = −7 ± 4 kcal/mol

PdF2 + PbF4 ⟶ PbF3 + PdF3
Formation energies (kcal/mol): PdF2 −86; PbF4 −216; PbF3 −194; PdF3 −116.
ΔE = 1×(−194) + 1×(−116) − 1×(−86) − 1×(−216) = −8 ± 1.3 kcal/mol

PbF2 + PdF2 ⟶ PdPbF4
Formation energies (kcal/mol): PbF2 −161; PdF2 −86; PdPbF4 −255.
ΔE = 1×(−255) − 1×(−161) − 1×(−86) = −8 ± 1 kcal/mol

NbCl5 + PtCl2: no products of lower energy found

BaBr2 + Pa: no products of lower energy found

SiBr4 + RbBr: no products of lower energy found

* * *

# Relaxed crystal structures (±0.7 kcal/mol per atom)

### Tl2Te
Space group C2/c (No. 15), 132 atoms in the conventional cell
Cell: a = 15.483 Å, b = 8.884 Å, c = 30.892 Å, β = 100.59 °
Tl ×8 at 0.1959 0.5963 0.3118; neighbours 6 Te at 3.27–3.39 Å
Tl ×8 at 0.4156 0.9069 0.4154; neighbours 3 Te at 3.14–3.39 Å, 2 Tl at 3.32–3.39 Å
Tl ×8 at 0.5835 0.5890 0.4298; neighbours 3 Te at 3.10–3.34 Å, 1 Tl at 3.29 Å
Tl ×8 at 0.5387 0.2590 0.8075; neighbours 4 Te at 3.23–3.50 Å, 3 Tl at 3.43–3.59 Å
Tl ×8 at 0.7128 0.2429 0.4371; neighbours 3 Te at 3.16–3.35 Å, 1 Tl at 3.33 Å
Tl ×8 at 0.8524 0.4195 0.9997; neighbours 3 Te at 3.22–3.38 Å, 1 Tl at 3.32 Å
Tl ×8 at 0.3961 0.5605 0.7615; neighbours 4 Te at 3.15–3.49 Å, 3 Tl at 3.42–3.59 Å
Tl ×8 at 0.2201 0.7372 0.1193; neighbours 3 Te at 3.21–3.33 Å, 2 Tl at 3.39–3.48 Å
Tl ×8 at 0.5099 0.2378 0.1443; neighbours 4 Te at 3.16–3.53 Å, 3 Tl at 3.48–3.52 Å
Tl ×8 at 0.6483 0.0507 0.6948; neighbours 3 Te at 3.14–3.37 Å, 3 Tl at 3.39–3.52 Å
Tl ×8 at 0.3640 0.4756 0.4636; neighbours 3 Te at 3.13–3.29 Å, 3 Tl at 3.29–3.39 Å
Te ×8 at 0.6578 0.4335 0.3503; neighbours 7 Tl at 3.16–3.42 Å
Te ×8 at 0.7680 0.7531 0.7250; neighbours 8 Tl at 3.14–3.44 Å
Te ×8 at 0.6125 0.9377 0.3944; neighbours 8 Tl at 3.22–3.37 Å
Te ×4 at 0.5000 0.9026 0.7500; neighbours 8 Tl at 3.27–3.53 Å
Te ×8 at 0.8976 0.9141 0.8720; neighbours 6 Tl at 3.10–3.50 Å
Te ×8 at 0.5321 0.7559 0.9823; neighbours 6 Tl at 3.25–3.39 Å
Volume 94.9 Å³ per formula unit, formation energy -17 kcal/mol

### TmTlTe2
Space group R-3m (No. 166), 12 atoms in the conventional cell
Cell: a = 4.352 Å, c = 24.115 Å
Tm ×3 at 0.6667 0.3333 0.8333; neighbours 6 Te at 3.04 Å, 6 Tm at 4.35 Å
Tl ×3 at 0.0000 0.0000 0.0000; neighbours 6 Te at 3.41 Å
Te ×6 at 0.0000 0.0000 0.7625; neighbours 3 Tm at 3.04 Å, 3 Tl at 3.41 Å
Volume 131.8 Å³ per formula unit, formation energy -108 kcal/mol